## Relaxed crystal structures (computed, from a machine-learned potential, ±0.07 eV/atom)

### Sr6Mg23
Space group Fm-3m (No. 225), 116 atoms in the conventional cell
Cell: a = 14.837 Å
Sr ×24 at 0.0000 0.2061 0.0000; neighbours 12 Mg at 3.61–3.77 Å, 4 Sr at 4.33 Å
Mg ×4 at 0.5000 0.0000 0.0000; neighbours 8 Mg at 3.13 Å
Mg ×24 at 0.7500 0.5000 0.2500; neighbours 8 Mg at 3.04–3.24 Å, 4 Sr at 3.77 Å
Mg ×32 at 0.8783 0.3783 0.8783; neighbours 7 Mg at 3.13–3.24 Å, 3 Sr at 3.61 Å
Mg ×32 at 0.6746 0.6746 0.1746; neighbours 9 Mg at 3.04–3.22 Å, 3 Sr at 3.69 Å
Volume 816.6 Å³ per formula unit, formation energy -0.082 eV/atom

### Li4Fe3V2O10
Space group P1 (No. 1), 38 atoms in the conventional cell
Cell: a = 6.450 Å, b = 7.729 Å, c = 7.784 Å, α = 95.83 °, β = 114.37 °, γ = 90.34 °
Li ×1 at 0.0725 0.8438 0.4094; neighbours 6 O at 2.05–2.23 Å
Li ×1 at 0.3399 0.9508 0.7792; neighbours 6 O at 2.00–2.37 Å
Li ×1 at 0.4934 0.0003 0.4963; neighbours 6 O at 2.00–2.24 Å
Li ×1 at 0.9982 0.5028 0.5018; neighbours 6 O at 2.01–2.25 Å
Li ×1 at 0.1612 0.5495 0.2163; neighbours 6 O at 2.01–2.27 Å
Li ×1 at 0.4383 0.6509 0.5891; neighbours 6 O at 2.07–2.22 Å
Li ×1 at 0.5619 0.3539 0.4030; neighbours 6 O at 2.04–2.22 Å
Li ×1 at 0.9387 0.1571 0.6003; neighbours 6 O at 2.04–2.20 Å
V ×1 at 0.6150 0.7249 0.3152; neighbours 6 O at 1.73–2.24 Å, 1 V at 2.75 Å
V ×1 at 0.8976 0.7844 0.6955; neighbours 6 O at 1.89–2.12 Å, 1 V at 2.75 Å, 1 Fe at 2.77 Å
V ×1 at 0.0847 0.1991 0.3167; neighbours 6 O at 1.75–2.07 Å, 1 V at 2.79 Å
V ×1 at 0.4139 0.3004 0.6838; neighbours 6 O at 1.76–2.08 Å, 1 V at 2.79 Å
Fe ×1 at 0.2253 0.9045 0.1142; neighbours 6 O at 1.95–2.13 Å
Fe ×1 at 0.2713 0.5946 0.8847; neighbours 6 O at 1.95–2.15 Å, 1 V at 2.77 Å
Fe ×1 at 0.7498 0.7479 0.9979; neighbours 6 O at 2.01–2.06 Å
Fe ×1 at 0.2508 0.2498 0.0018; neighbours 6 O at 2.01–2.06 Å
Fe ×1 at 0.7038 0.4033 0.0966; neighbours 6 O at 1.98–2.07 Å
Fe ×1 at 0.7939 0.0967 0.9049; neighbours 6 O at 1.98–2.07 Å
O ×1 at 0.0267 0.6892 0.9521; neighbours 3 Fe at 1.98–2.05 Å, 1 V at 2.04 Å, 1 Li at 2.27 Å
O ×1 at 0.1661 0.7239 0.6599; neighbours 1 V at 1.92 Å, 1 Fe at 1.98 Å, 4 Li at 2.00–2.11 Å
O ×1 at 0.3370 0.7767 0.3399; neighbours 1 V at 1.92 Å, 1 Fe at 1.97 Å, 4 Li at 2.01–2.12 Å
O ×1 at 0.6418 0.8709 0.7624; neighbours 2 Fe at 1.98–2.01 Å, 1 V at 2.02 Å, 3 Li at 2.10–2.24 Å
O ×1 at 0.4759 0.8049 0.0554; neighbours 3 Fe at 1.99–2.06 Å, 1 V at 2.01 Å, 1 Li at 2.37 Å
O ×1 at 0.7742 0.9086 0.4534; neighbours 2 V at 1.73–2.06 Å, 3 Li at 2.09–2.16 Å
O ×1 at 0.1586 0.3606 0.7596; neighbours 2 Fe at 1.95–2.01 Å, 1 V at 2.01 Å, 2 Li at 2.04–2.25 Å
O ×1 at 0.9364 0.9746 0.1455; neighbours 1 V at 2.04 Å, 3 Fe at 2.05–2.06 Å, 1 Li at 2.23 Å
O ×1 at 0.2768 0.4097 0.4603; neighbours 2 V at 1.89–1.97 Å, 4 Li at 2.07–2.14 Å
O ×1 at 0.5630 0.5234 0.8542; neighbours 1 V at 2.03 Å, 3 Fe at 2.05–2.06 Å, 1 Li at 2.22 Å
O ×1 at 0.4294 0.4774 0.1441; neighbours 3 Fe at 2.03–2.15 Å, 2 Li at 2.09–2.16 Å, 1 V at 2.24 Å
O ×1 at 0.7162 0.5929 0.5297; neighbours 2 V at 1.89–1.93 Å, 3 Li at 2.04–2.07 Å
O ×1 at 0.0714 0.0202 0.8565; neighbours 3 Fe at 2.05–2.13 Å, 2 Li at 2.11–2.20 Å, 1 V at 2.12 Å
O ×1 at 0.8570 0.6295 0.2375; neighbours 2 Fe at 1.98–2.02 Å, 1 V at 2.01 Å, 3 Li at 2.11–2.21 Å
O ×1 at 0.2211 0.0888 0.5402; neighbours 2 V at 1.89–1.98 Å, 4 Li at 2.03–2.12 Å
O ×1 at 0.5191 0.1867 0.9348; neighbours 3 Fe at 2.00–2.05 Å, 1 V at 2.08 Å, 1 Li at 2.12 Å
O ×1 at 0.3406 0.1374 0.2417; neighbours 2 Fe at 1.95–2.01 Å, 1 V at 2.01 Å, 2 Li at 2.12–2.20 Å
O ×1 at 0.6561 0.2185 0.6604; neighbours 1 V at 1.76 Å, 3 Li at 2.00–2.22 Å, 1 Fe at 2.07 Å
O ×1 at 0.8426 0.2794 0.3399; neighbours 1 V at 1.75 Å, 3 Li at 2.02–2.18 Å, 1 Fe at 2.07 Å
O ×1 at 0.9799 0.3121 0.0662; neighbours 3 Fe at 2.01–2.05 Å, 1 V at 2.07 Å, 1 Li at 2.12 Å
Volume 175.6 Å³ per formula unit, formation energy -2.146 eV/atom

### CsCdAuS2
Space group Cmme (No. 67), 20 atoms in the conventional cell
Cell: a = 6.492 Å, b = 13.854 Å, c = 6.046 Å
Cs ×4 at 0.5000 0.2500 0.7294; neighbours 8 S at 3.50–3.79 Å
Cd ×4 at 0.2500 0.5000 0.0000; neighbours 4 S at 2.58 Å
Au ×4 at 0.5000 0.5000 0.5000; neighbours 2 S at 2.32 Å
S ×8 at 0.5000 0.3894 0.2129; neighbours 1 Au at 2.32 Å, 2 Cd at 2.58 Å, 4 Cs at 3.50–3.79 Å
Volume 136.0 Å³ per formula unit, formation energy -0.840 eV/atom

### Hg2TeO3
Space group Pma2 (No. 28), 12 atoms in the conventional cell
Cell: a = 11.199 Å, b = 5.844 Å, c = 3.600 Å
Hg ×4 at 0.5595 0.1847 0.0447; neighbours 3 O at 2.15–2.77 Å, 1 Hg at 2.54 Å
Te ×2 at 0.7500 0.5525 0.4535; neighbours 3 O at 1.85–1.90 Å
O ×2 at 0.2500 0.7571 0.5641; neighbours 1 Te at 1.85 Å, 2 Hg at 2.77 Å
O ×4 at 0.8759 0.5290 0.0999; neighbours 1 Te at 1.90 Å, 2 Hg at 2.15–2.66 Å
Volume 117.8 Å³ per formula unit, formation energy -0.708 eV/atom

### UCoNiGe2
Space group P4/nmm (No. 129), 10 atoms in the conventional cell, origin choice 2
Cell: a = 4.161 Å, c = 10.620 Å
U ×2 at 0.7500 0.7500 0.8151; neighbours 1 Ni at 2.34 Å, 4 Co at 2.86 Å, 9 Ge at 3.01–3.94 Å, 4 U at 4.16 Å
Co ×2 at 0.2500 0.7500 0.0000; neighbours 4 Ge at 2.47 Å, 4 U at 2.86 Å, 4 Co at 2.94 Å
Ni ×2 at 0.7500 0.7500 0.5951; neighbours 4 Ge at 2.31 Å, 1 U at 2.34 Å
Ge ×2 at 0.2500 0.7500 0.5000; neighbours 4 Ni at 2.31 Å, 4 U at 3.94 Å
Ge ×2 at 0.7500 0.7500 0.1257; neighbours 4 Co at 2.47 Å, 5 U at 3.01–3.30 Å
Volume 92.0 Å³ per formula unit, formation energy -0.097 eV/atom

### MgYb5
Space group C2/m (No. 12), 12 atoms in the conventional cell
Cell: a = 13.257 Å, b = 4.118 Å, c = 8.420 Å, β = 108.62 °
Yb ×4 at 0.8482 0.0000 0.6531; neighbours 2 Mg at 3.41 Å, 11 Yb at 3.61–4.56 Å
Yb ×4 at 0.6646 0.5000 0.8127; neighbours 2 Mg at 3.50 Å, 12 Yb at 3.70–4.56 Å
Yb ×2 at 0.5000 0.0000 0.0000; neighbours 12 Yb at 3.61–4.22 Å
Mg ×2 at 0.5000 0.0000 0.5000; neighbours 8 Yb at 3.41–3.50 Å
Volume 217.8 Å³ per formula unit, formation energy 0.000 eV/atom

### K4H5Se4O16
Space group P1 (No. 1), 29 atoms in the conventional cell
Cell: a = 7.475 Å, b = 7.622 Å, c = 7.737 Å, α = 106.70 °, β = 93.00 °, γ = 90.13 °
K ×1 at 0.6586 0.3492 0.8038; neighbours 7 O at 2.66–3.20 Å
K ×1 at 0.3305 0.6717 0.1911; neighbours 8 O at 2.74–2.99 Å
K ×1 at 0.0566 0.2132 0.2543; neighbours 7 O at 2.66–2.89 Å
K ×1 at 0.9629 0.7802 0.7323; neighbours 9 O at 2.64–3.29 Å
H ×1 at 0.2490 0.0485 0.5779; neighbours 1 O at 0.99 Å
H ×1 at 0.7450 0.9803 0.4136; neighbours 1 O at 1.00 Å
H ×1 at 0.6863 0.0496 0.0011; neighbours 1 O at 0.99 Å
H ×1 at 0.3672 0.9211 0.9972; neighbours 1 O at 1.04 Å
H ×1 at 0.4532 0.4743 0.4683; neighbours 1 O at 0.98 Å
Se ×1 at 0.1305 0.2847 0.7917; neighbours 4 O at 1.61–1.73 Å
Se ×1 at 0.8698 0.7193 0.2239; neighbours 4 O at 1.62–1.73 Å
Se ×1 at 0.5394 0.2012 0.2652; neighbours 4 O at 1.64–1.89 Å
Se ×1 at 0.4717 0.8176 0.7119; neighbours 4 O at 1.62–1.70 Å
O ×1 at 0.0072 0.4430 0.7507; neighbours 1 Se at 1.61 Å, 2 K at 2.64–2.78 Å
O ×1 at 0.9756 0.5682 0.2979; neighbours 1 Se at 1.62 Å, 3 K at 2.70–3.29 Å
O ×1 at 0.3403 0.8113 0.8836; neighbours 1 H at 1.04 Å, 1 Se at 1.70 Å, 2 K at 2.88–2.98 Å
O ×1 at 0.7279 0.0892 0.1295; neighbours 1 H at 0.99 Å, 1 Se at 1.86 Å, 1 K at 2.66 Å
O ×1 at 0.3155 0.3572 0.9087; neighbours 1 Se at 1.62 Å, 2 K at 2.73 Å
O ×1 at 0.6835 0.6448 0.1098; neighbours 1 Se at 1.62 Å, 2 K at 2.74–2.76 Å
O ×1 at 0.3846 0.3957 0.3620; neighbours 1 H at 0.98 Å, 1 Se at 1.89 Å, 2 K at 2.78–2.81 Å
O ×1 at 0.5736 0.6243 0.6523; neighbours 1 Se at 1.62 Å, 2 K at 2.74–3.10 Å
O ×1 at 0.3772 0.0475 0.1813; neighbours 1 Se at 1.65 Å, 2 K at 2.72–2.91 Å
O ×1 at 0.6111 0.9887 0.7861; neighbours 1 Se at 1.62 Å, 2 K at 2.73–3.06 Å
O ×1 at 0.6295 0.1728 0.4528; neighbours 1 Se at 1.64 Å, 1 K at 2.66 Å
O ×1 at 0.3294 0.8407 0.5546; neighbours 1 Se at 1.62 Å, 2 K at 2.74–3.22 Å
O ×1 at 0.0183 0.1475 0.8729; neighbours 1 Se at 1.62 Å, 3 K at 2.72–3.20 Å
O ×1 at 0.0017 0.8214 0.1223; neighbours 1 Se at 1.62 Å, 3 K at 2.80–2.94 Å
O ×1 at 0.1864 0.1633 0.5772; neighbours 1 H at 0.99 Å, 1 Se at 1.73 Å, 1 K at 2.76 Å
O ×1 at 0.8173 0.8735 0.4259; neighbours 1 H at 1.00 Å, 1 Se at 1.73 Å, 1 K at 2.83 Å
Volume 421.6 Å³ per formula unit, formation energy -1.230 eV/atom

### C50Cl11
Space group Cc (No. 9), 488 atoms in the conventional cell
Cell: a = 15.466 Å, b = 22.844 Å, c = 20.445 Å, β = 108.34 °
Volume 857.0 Å³ per formula unit, formation energy 0.149 eV/atom